Relaxed crystal structures (computed, machine-learned potential, ±5 kJ/mol per atom)

### Ho3Ir4Ge13
Space group Pm-3n (No. 223), 40 atoms in the conventional cell
Cell: a = 8.906 Å
Ho ×6 at 0.0000 0.5000 0.7500; neighbours 12 Ge at 3.09–3.21 Å, 4 Ir at 3.15 Å, 2 Ho at 4.45 Å
Ge ×2 at 0.5000 0.5000 0.5000
Ge ×24 at 0.8081 0.3552 0.5000; neighbours 2 Ir at 2.47 Å, 1 Ge at 2.58 Å, 3 Ho at 3.09–3.21 Å
Ir ×8 at 0.7500 0.2500 0.7500; neighbours 6 Ge at 2.47 Å, 3 Ho at 3.15 Å
Volume 353.2 Å³ per formula unit, formation energy -1062 kJ/mol
Same arrangement of atoms: Y3Co4Ge13, Dy3Os4Ge13, Ce3Os4Ge13, Gd3Ir4Ge13

### K2NaCa2TiHSi7O20
Space group P-1 (No. 2), 68 atoms in the conventional cell
Cell: a = 7.044 Å, b = 10.352 Å, c = 12.123 Å, α = 92.77 °, β = 90.66 °, γ = 99.13 °
K ×2 at 0.2217 0.3405 0.0976; neighbours 11 O at 2.76–3.46 Å
K ×2 at 0.7270 0.4491 0.3482; neighbours 10 O at 2.79–3.38 Å
Na ×2 at 0.6097 0.9786 0.1094; neighbours 7 O at 2.22–2.76 Å
Ca ×2 at 0.0881 0.8796 0.4063; neighbours 6 O at 2.34–2.39 Å
Ca ×2 at 0.5907 0.8759 0.4198; neighbours 6 O at 2.23–2.39 Å
Ti ×2 at 0.1031 0.9870 0.0999; neighbours 6 O at 1.83–2.14 Å, 1 Ti at 2.85 Å
Si ×2 at 0.1259 0.8689 0.6914; neighbours 4 O at 1.59–1.65 Å
Si ×2 at 0.5760 0.8710 0.7007; neighbours 4 O at 1.59–1.65 Å
Si ×2 at 0.8034 0.6834 0.5840; neighbours 4 O at 1.58–1.64 Å
Si ×2 at 0.0046 0.3172 0.8188; neighbours 4 O at 1.59–1.64 Å
Si ×2 at 0.4327 0.3110 0.8143; neighbours 4 O at 1.56–1.66 Å
Si ×2 at 0.7342 0.3971 0.6495; neighbours 4 O at 1.58–1.64 Å
Si ×2 at 0.7203 0.2765 0.9913; neighbours 4 O at 1.60–1.64 Å
H ×2 at 0.2988 0.7403 0.8282; neighbours 1 O at 0.97 Å
O ×2 at 0.0042 0.7233 0.6554; neighbours 2 Si at 1.64 Å, 2 K at 2.80–3.45 Å
O ×2 at 0.0505 0.9194 0.8066; neighbours 1 Si at 1.59 Å, 1 Ti at 1.91 Å, 1 Na at 2.63 Å, 1 K at 3.31 Å
O ×2 at 0.1259 0.9656 0.5930; neighbours 1 Si at 1.59 Å, 3 Ca at 2.37–2.39 Å
O ×2 at 0.3420 0.8355 0.7169; neighbours 2 Si at 1.64 Å, 1 Na at 2.76 Å, 1 K at 2.97 Å
O ×2 at 0.6646 0.9175 0.8203; neighbours 1 Si at 1.59 Å, 1 Ti at 1.99 Å, 1 Na at 2.49 Å, 1 K at 3.11 Å
O ×2 at 0.6225 0.9695 0.6036; neighbours 1 Si at 1.60 Å, 3 Ca at 2.37 Å
O ×2 at 0.6330 0.7269 0.6620; neighbours 2 Si at 1.64 Å, 2 K at 2.88–3.22 Å
O ×2 at 0.8118 0.7422 0.4659; neighbours 1 Si at 1.58 Å, 2 Ca at 2.32–2.36 Å, 1 K at 3.25 Å
O ×2 at 0.7607 0.5240 0.5735; neighbours 2 Si at 1.63 Å, 1 K at 2.80 Å
O ×2 at 0.9324 0.4074 0.7240; neighbours 2 Si at 1.64 Å, 1 K at 2.79 Å
O ×2 at 0.9115 0.3571 0.9359; neighbours 2 Si at 1.63 Å, 2 K at 2.95–3.45 Å
O ×2 at 0.9419 0.1655 0.7864; neighbours 1 Si at 1.59 Å, 1 Ti at 2.14 Å, 1 Ca at 2.36 Å
O ×2 at 0.2331 0.3694 0.8314; neighbours 2 Si at 1.62 Å, 2 K at 2.93–3.26 Å
O ×2 at 0.4094 0.1683 0.7621; neighbours 1 Si at 1.56 Å, 1 Na at 2.22 Å, 1 Ca at 2.23 Å
O ×2 at 0.5331 0.3279 0.9381; neighbours 2 Si at 1.64 Å, 1 K at 2.95 Å
O ×2 at 0.5627 0.4174 0.7365; neighbours 2 Si at 1.64 Å, 2 K at 2.85–3.30 Å
O ×2 at 0.6952 0.2673 0.5733; neighbours 1 Si at 1.58 Å, 2 Ca at 2.31–2.34 Å, 1 K at 3.38 Å
O ×2 at 0.7307 0.3288 0.1203; neighbours 1 H at 0.97 Å, 1 Si at 1.63 Å, 2 K at 2.98–3.46 Å
O ×2 at 0.7110 0.1219 0.9734; neighbours 1 Si at 1.60 Å, 1 Ti at 2.04 Å, 2 Na at 2.31–2.51 Å
O ×2 at 0.1185 0.0991 0.9872; neighbours 2 Ti at 1.83–1.94 Å, 1 Na at 2.48 Å, 1 K at 2.76 Å
Volume 435.8 Å³ per formula unit, formation energy -10100 kJ/mol

### BaNiO2
Space group Cmcm (No. 63), 16 atoms in the conventional cell
Cell: a = 5.709 Å, b = 9.178 Å, c = 4.736 Å
Ba ×4 at 0.5000 0.8461 0.7500; neighbours 8 O at 2.69–2.93 Å
Ni ×4 at 0.0000 0.0000 0.5000; neighbours 4 O at 1.89 Å
O ×8 at 0.2206 0.0820 0.7500; neighbours 2 Ni at 1.89 Å, 4 Ba at 2.69–2.93 Å
Volume 62.0 Å³ per formula unit, formation energy -822 kJ/mol

### Dy2Ge2O7
Space group Pnma (No. 62), 44 atoms in the conventional cell
Cell: a = 13.793 Å, b = 8.269 Å, c = 5.215 Å
Dy ×8 at 0.3752 0.9866 0.3382; neighbours 7 O at 2.23–2.46 Å
Ge ×4 at 0.4513 0.2500 0.8722; neighbours 4 O at 1.73–1.80 Å
Ge ×4 at 0.3152 0.7500 0.8738; neighbours 4 O at 1.72–1.79 Å
O ×8 at 0.4506 0.4306 0.7034; neighbours 1 Ge at 1.73 Å, 2 Dy at 2.28–2.46 Å
O ×4 at 0.4195 0.7500 0.0777; neighbours 2 Ge at 1.79 Å, 2 Dy at 2.46 Å
O ×4 at 0.3916 0.2500 0.1651; neighbours 1 Ge at 1.74 Å, 2 Dy at 2.37 Å
O ×4 at 0.3458 0.7500 0.5543; neighbours 1 Ge at 1.72 Å, 2 Dy at 2.29 Å
O ×8 at 0.2638 0.9235 0.0019; neighbours 1 Ge at 1.73 Å, 2 Dy at 2.23–2.39 Å
Volume 148.7 Å³ per formula unit, formation energy -3112 kJ/mol